Relaxed crystal structure (computed, ±0.03 eV/atom)

### KScO3
Space group Pm-3m (No. 221), 5 atoms in the conventional cell
Cell: a = 4.174 Å
K ×1 at 0.0000 0.0000 0.0000; neighbours 12 O at 2.95 Å
Sc ×1 at 0.5000 0.5000 0.5000; neighbours 6 O at 2.09 Å
O ×3 at 0.5000 0.5000 0.0000; neighbours 2 Sc at 2.09 Å, 4 K at 2.95 Å
Volume 72.7 Å³ per formula unit, formation energy -2.079 eV/atom